## Crystal structures (computed, from a machine-learned potential, ±0.03 eV per atom)

### Bi14IrSi2I12
Space group P-1 (No. 2), 58 atoms in the conventional cell
Cell: a = 10.177 Å, b = 10.409 Å, c = 20.002 Å, α = 90.87 °, β = 91.32 °, γ = 91.90 °
Si ×2 at 0.5459 0.5166 0.9464; neighbours 1 Si at 2.38 Å, 1 I at 2.62 Å, 2 Bi at 2.75–2.76 Å
Si ×2 at 0.4898 0.5045 0.5852; neighbours 4 Bi at 2.81–2.94 Å
Bi ×2 at 0.4629 0.6870 0.8522; neighbours 1 Si at 2.75 Å, 2 I at 3.49–3.78 Å
Bi ×2 at 0.5878 0.3450 0.8430; neighbours 1 Si at 2.76 Å, 2 I at 3.53–3.69 Å
Bi ×2 at 0.2945 0.5871 0.6791; neighbours 1 Si at 2.91 Å, 2 I at 3.70–3.72 Å
Bi ×2 at 0.7249 0.5966 0.7988; neighbours 1 I at 3.83 Å
Bi ×2 at 0.3052 0.4365 0.8140; neighbours 1 I at 3.81 Å
Bi ×2 at 0.4106 0.3078 0.6814; neighbours 1 Si at 2.94 Å, 2 I at 3.62–3.67 Å
Bi ×2 at 0.5706 0.7067 0.6752; neighbours 1 Si at 2.84 Å, 2 I at 3.71–3.80 Å
Bi ×2 at 0.6908 0.4164 0.6701; neighbours 1 Si at 2.81 Å, 3 I at 3.64–3.77 Å
Bi ×2 at 0.9886 0.9966 0.6348; neighbours 1 Ir at 2.70 Å, 4 I at 3.16–3.20 Å
Bi ×2 at 0.0126 0.0209 0.8640; neighbours 4 I at 3.14–3.17 Å
Bi ×2 at 0.7452 0.0657 0.4922; neighbours 1 Ir at 2.71 Å, 4 I at 3.11–3.24 Å
Bi ×2 at 0.9252 0.2429 0.0093; neighbours 1 Ir at 2.67 Å, 4 I at 3.12–3.46 Å
Bi ×2 at 0.0738 0.2518 0.5074; neighbours 1 Ir at 2.70 Å, 4 I at 3.11–3.27 Å
Bi ×2 at 0.7474 0.9161 0.9878; neighbours 1 Ir at 2.69 Å, 4 I at 3.06–3.44 Å
Ir ×1 at 0.0000 0.0000 0.0000; neighbours 4 Bi at 2.67–2.69 Å
Ir ×1 at 0.0000 0.0000 0.5000; neighbours 6 Bi at 2.70 Å
I ×2 at 0.6098 0.7938 0.4928; neighbours 4 Bi at 3.11–3.80 Å
I ×2 at 0.2230 0.4119 0.0025; neighbours 1 Si at 2.62 Å, 2 Bi at 3.44 Å
I ×2 at 0.7993 0.3741 0.4992; neighbours 4 Bi at 3.11–3.70 Å
I ×2 at 0.6219 0.1786 0.9943; neighbours 4 Bi at 3.06–3.53 Å
I ×2 at 0.2867 0.9428 0.6671; neighbours 3 Bi at 3.16–3.72 Å
I ×2 at 0.6868 0.0695 0.6455; neighbours 3 Bi at 3.14–3.64 Å
I ×2 at 0.0801 0.7303 0.8351; neighbours 2 Bi at 3.12–3.17 Å
I ×2 at 0.9292 0.6967 0.6470; neighbours 4 Bi at 3.14–3.77 Å
I ×2 at 0.0502 0.2922 0.6651; neighbours 3 Bi at 3.17–3.67 Å
I ×2 at 0.3162 0.0829 0.8591; neighbours 3 Bi at 3.14–3.81 Å
I ×2 at 0.7132 0.9592 0.8320; neighbours 4 Bi at 3.14–3.83 Å
I ×2 at 0.9481 0.3151 0.8565; neighbours 3 Bi at 3.16–3.69 Å
Volume 1058.4 Å³ per formula unit, formation energy −3.72 eV per formula unit

### K3BiI6
Space group Fm-3m (No. 225), 40 atoms in the conventional cell
Cell: a = 12.521 Å
K ×8 at 0.7500 0.7500 0.7500; neighbours 12 I at 4.43 Å
K ×4 at 0.5000 0.5000 0.5000; neighbours 6 I at 3.24 Å
Bi ×4 at 0.5000 0.5000 0.0000; neighbours 6 I at 3.02 Å
I ×24 at 0.2414 0.5000 0.5000; neighbours 1 Bi at 3.02 Å, 5 K at 3.24–4.43 Å
Volume 490.8 Å³ per formula unit, formation energy −10.35 eV per formula unit
Same arrangement of atoms: K3TlBr6, Rb3CeCl6, K3AuCl6, K3TlCl6

### K2LiBiI6
Space group Fm-3m (No. 225), 40 atoms in the conventional cell
Cell: a = 11.788 Å
K ×8 at 0.7500 0.2500 0.2500; neighbours 12 I at 4.17 Å
Li ×4 at 0.0000 0.0000 0.5000; neighbours 6 I at 2.88 Å
Bi ×4 at 0.0000 0.5000 0.5000; neighbours 6 I at 3.02 Å
I ×24 at 0.7561 0.0000 0.5000; neighbours 1 Li at 2.88 Å, 1 Bi at 3.02 Å, 4 K at 4.17 Å
Volume 409.5 Å³ per formula unit, formation energy −10.31 eV per formula unit
Same arrangement of atoms: Eu2YNbO6, Rb2GaAuCl6, Rb2NaScCl6, Sr2YVO6

### LaBi2IO4
Space group P4/mmm (No. 123), 8 atoms in the conventional cell
Cell: a = 3.980 Å, c = 9.590 Å
La ×1 at 0.5000 0.5000 0.0000; neighbours 8 O at 2.49 Å
Bi ×2 at 0.0000 0.0000 0.7343; neighbours 4 O at 2.25 Å, 4 I at 3.60 Å
I ×1 at 0.5000 0.5000 0.5000; neighbours 8 Bi at 3.60 Å
O ×4 at 0.5000 0.0000 0.1564; neighbours 2 Bi at 2.25 Å, 2 La at 2.49 Å
Volume 151.9 Å³ per formula unit, formation energy −16.02 eV per formula unit
Same arrangement of atoms: ErBi2BrO4, TmBi2IO4, YbBi2BrO4, TbBi2BrO4

### Na2LiBiI6
Space group Fm-3m (No. 225), 40 atoms in the conventional cell
Cell: a = 11.765 Å
Na ×8 at 0.2500 0.2500 0.7500
Li ×4 at 0.0000 0.0000 0.5000; neighbours 6 I at 2.87 Å
Bi ×4 at 0.0000 0.5000 0.5000; neighbours 6 I at 3.02 Å
I ×24 at 0.7563 0.0000 0.5000; neighbours 1 Li at 2.87 Å, 1 Bi at 3.02 Å
Volume 407.1 Å³ per formula unit, formation energy −8.31 eV per formula unit
Same arrangement of atoms: Na2PdAuF6, Na2CuSbF6

### LiBi3I2O4
Space group Cmcm (No. 63), 40 atoms in the conventional cell
Cell: a = 5.542 Å, b = 13.204 Å, c = 11.068 Å
Li ×4 at 0.0000 0.2900 0.7500; neighbours 4 O at 2.08 Å
Bi ×4 at 0.5000 0.1594 0.7500; neighbours 4 O at 2.26 Å, 4 I at 3.47 Å
Bi ×8 at 0.0000 0.1655 0.0046; neighbours 4 O at 2.23–2.25 Å, 4 I at 3.50–3.55 Å
I ×4 at 0.0000 0.0017 0.7500; neighbours 6 Bi at 3.47–3.55 Å
I ×4 at 0.0000 0.5000 0.0000; neighbours 6 Bi at 3.48–3.53 Å
O ×16 at 0.7459 0.2448 0.8769; neighbours 1 Li at 2.08 Å, 3 Bi at 2.23–2.26 Å
Volume 202.5 Å³ per formula unit, formation energy −12.38 eV per formula unit

### LiBi2I2O2
Space group P-4m2 (No. 115), 7 atoms in the conventional cell
Cell: a = 4.169 Å, c = 9.738 Å
Li ×1 at 0.0000 0.0000 0.0000; neighbours 4 I at 2.71 Å
Bi ×2 at 0.5000 0.0000 0.3894; neighbours 4 O at 2.35 Å, 4 I at 3.60 Å
I ×2 at 0.0000 0.5000 0.1777; neighbours 2 Li at 2.71 Å, 4 Bi at 3.60 Å
O ×1 at 0.5000 0.5000 0.5000; neighbours 4 Bi at 2.35 Å
O ×1 at 0.0000 0.0000 0.5000; neighbours 4 Bi at 2.35 Å
Volume 169.2 Å³ per formula unit, formation energy −6.77 eV per formula unit
Same arrangement of atoms: LiTm2Cl2O2

### LiBi2I2O2
Space group Cm (No. 8), 14 atoms in the conventional cell
Cell: a = 10.099 Å, b = 4.350 Å, c = 8.100 Å, β = 99.48 °
Li ×2 at 0.7121 0.0000 0.6937; neighbours 1 O at 1.95 Å, 3 I at 2.72–2.89 Å
Bi ×2 at 0.3305 0.5000 0.1488; neighbours 3 O at 2.17–2.27 Å, 3 I at 3.06–3.60 Å
Bi ×2 at 0.5947 0.5000 0.9200; neighbours 3 O at 2.11–2.34 Å, 3 I at 3.53–3.69 Å
I ×2 at 0.5952 0.0000 0.3426; neighbours 1 Li at 2.89 Å, 3 Bi at 3.06–3.60 Å
I ×2 at 0.3692 0.0000 0.6710; neighbours 2 Li at 2.72 Å, 3 Bi at 3.53–3.69 Å
O ×2 at 0.2715 0.0000 0.0997; neighbours 3 Bi at 2.11–2.27 Å
O ×2 at 0.6801 0.0000 0.9243; neighbours 1 Li at 1.95 Å, 3 Bi at 2.17–2.34 Å
Volume 175.5 Å³ per formula unit, formation energy −6.41 eV per formula unit

---

## Polymorphs of Na3Bi2H42C18N6I9O9 (±60 kJ/mol)

1) P1, 1238.9 Å³ per formula unit, relative energy 95.2 kJ/mol; a = 12.477 Å, b = 13.198 Å, c = 17.846 Å, α = 73.7 °, β = 74.8 °, γ = 62.8 °
   Na: 5 to 6 O at 2.27–2.67 Å, 0 to 1 I at 3.75 Å
   Bi: 0 to 1 O at 2.36–2.61 Å, 4 I at 2.90–3.23 Å
   H: 1 C at 1.08 Å
   C: 1 to 3 H at 1.08 Å, 0 to 1 O at 1.23 Å, 1 N at 1.33–1.45 Å
   I: 0 to 2 Bi at 2.90–3.23 Å, 0 to 1 O at 1.89–2.02 Å, 0 to 1 Na at 3.75 Å
   N: 3 C at 1.33–1.45 Å
   O: 0 to 1 C at 1.23 Å, 1 to 2 Na at 2.27–2.67 Å, 0 to 1 I at 1.89–2.02 Å, 0 to 2 Bi at 2.36–2.61 Å
2) P1, 1255.4 Å³ per formula unit, relative energy 0.0 kJ/mol; a = 13.221 Å, b = 13.357 Å, c = 16.483 Å, α = 73.8 °, β = 79.4 °, γ = 64.3 °
   Na: 4 to 6 O at 2.25–2.68 Å, 0 to 1 I at 3.21–3.23 Å
   Bi: 5 to 6 I at 2.90–3.39 Å
   H: 1 C at 1.08 Å
   C: 1 to 3 H at 1.08 Å, 0 to 1 O at 1.24 Å, 1 N at 1.32–1.46 Å
   I: 0 to 2 Bi at 2.90–3.39 Å, 0 to 1 Na at 3.21–3.23 Å, 0 to 1 O at 1.90 Å
   N: 3 C at 1.32–1.46 Å
   O: 0 to 1 C at 1.24 Å, 0 to 2 Na at 2.25–2.68 Å, 0 to 1 O at 1.21 Å, 0 to 1 I at 1.90 Å

---

## Polymorphs of LiBi2I2O2 (±5 kJ/mol)

A) Cm, 175.5 Å³ per formula unit, energy above the lowest 34.5 kJ/mol; a = 10.099 Å, b = 4.350 Å, c = 8.100 Å, β = 99.5 °
   Li (0.712, 0.000, 0.694): 1 O at 1.95 Å, 3 I at 2.72–2.89 Å
   Bi (0.331, 0.500, 0.149): 3 O at 2.17–2.27 Å, 3 I at 3.06–3.60 Å
   Bi (0.595, 0.500, 0.920): 3 O at 2.11–2.34 Å, 3 I at 3.53–3.69 Å
   I (0.595, 0.000, 0.343): 1 Li at 2.89 Å, 3 Bi at 3.06–3.60 Å
   I (0.369, 0.000, 0.671): 2 Li at 2.72 Å, 3 Bi at 3.53–3.69 Å
   O (0.271, 0.000, 0.100): 3 Bi at 2.11–2.27 Å
   O (0.680, 0.000, 0.924): 1 Li at 1.95 Å, 3 Bi at 2.17–2.34 Å
B) P4mm, 169.2 Å³ per formula unit, energy above the lowest 15.1 kJ/mol; a = 4.118 Å, c = 9.982 Å
   Li (0.500, 0.500, 0.578): 5 I at 2.67–3.02 Å
   Bi (0.500, 0.500, 0.905): 4 O at 2.30 Å, 4 I at 3.81 Å
   Bi (0.000, 0.000, 0.126): 4 O at 2.37 Å, 4 I at 3.45 Å
   I (0.000, 0.000, 0.658): 4 Li at 3.02 Å, 4 Bi at 3.81 Å
   I (0.500, 0.500, 0.311): 1 Li at 2.67 Å, 4 Bi at 3.45 Å
   O (0.500, 0.000, 0.008): 4 Bi at 2.30–2.37 Å
C) P-4m2, 169.2 Å³ per formula unit, energy above the lowest 0.0 kJ/mol; a = 4.169 Å, c = 9.738 Å
   Li (0.000, 0.000, 0.000): 4 I at 2.71 Å
   Bi (0.500, 0.000, 0.389): 4 O at 2.35 Å, 4 I at 3.60 Å
   I (0.000, 0.500, 0.178): 2 Li at 2.71 Å, 4 Bi at 3.60 Å
   O (0.500, 0.500, 0.500): 4 Bi at 2.35 Å
   O (0.000, 0.000, 0.500): 4 Bi at 2.35 Å
D) Fmm2, 158.1 Å³ per formula unit, energy above the lowest 34.4 kJ/mol; a = 5.917 Å, b = 17.942 Å, c = 5.959 Å
   Li (0.500, 0.500, 0.586): 4 O at 2.00–2.24 Å, 2 I at 3.10 Å
   Bi (0.500, 0.917, 0.558): 2 O at 2.26 Å, 4 I at 3.17–3.60 Å
   I (0.500, 0.827, 0.099): 1 Li at 3.10 Å, 4 Bi at 3.17–3.60 Å
   O (0.771, 0.500, 0.385): 2 Li at 2.00–2.24 Å, 2 Bi at 2.26 Å